## Crystal structures (computed, machine-learned potential, ±1.2 kcal/mol per atom)

### Na8Ca2Al2Si3S3O24
Space group P1 (No. 1), 126 atoms in the conventional cell
Cell: a = 8.921 Å, b = 9.028 Å, c = 22.372 Å, α = 82.57 °, β = 83.45 °, γ = 61.85 °
Na: neighbours 4 to 8 O at 2.14–3.05 Å
Ca: neighbours 7 O at 2.14–3.14 Å
Al: neighbours 4 to 6 O at 1.73–2.07 Å
Si: neighbours 4 O at 1.58–1.72 Å
S: neighbours 4 O at 1.44–1.53 Å
O: neighbours 0 to 1 Si at 1.58–1.72 Å, 0 to 1 Ca at 2.14–3.14 Å, 1 to 3 Na at 2.14–3.05 Å, 0 to 1 S at 1.44–1.53 Å, 0 to 1 Al at 1.73–2.07 Å
Volume 524.2 Å³ per formula unit, formation energy -2466 kcal/mol

---

### NaAlH2
Space group Cc (No. 9), 32 atoms in the conventional cell
Cell: a = 9.329 Å, b = 10.344 Å, c = 6.979 Å, β = 127.11 °
Na ×4 at 0.7496 0.6458 0.0927; neighbours 4 H at 2.25–2.47 Å
Na ×4 at 0.7497 0.0713 0.9729; neighbours 4 H at 2.12–2.36 Å
Al ×4 at 0.3431 0.8454 0.1741; neighbours 2 H at 1.66 Å
Al ×4 at 0.5096 0.6648 0.5073; neighbours 2 H at 1.66 Å
H ×4 at 0.4572 0.9805 0.2280; neighbours 1 Al at 1.66 Å, 2 Na at 2.24–2.32 Å
H ×4 at 0.3402 0.7803 0.9530; neighbours 1 Al at 1.67 Å, 2 Na at 2.25–2.36 Å
H ×4 at 0.8776 0.0382 0.3589; neighbours 1 Al at 1.66 Å, 2 Na at 2.12–2.22 Å
H ×4 at 0.4757 0.6849 0.7128; neighbours 1 Al at 1.66 Å, 2 Na at 2.36–2.47 Å
Volume 67.1 Å³ per formula unit, formation energy -11 kcal/mol

---

### RbK2InCl6
Space group Fm-3m (No. 225), 40 atoms in the conventional cell
Cell: a = 10.950 Å
K ×8 at 0.2500 0.7500 0.2500; neighbours 12 Cl at 3.88 Å
Rb ×4 at 0.5000 0.5000 0.5000; neighbours 6 Cl at 2.99 Å
In ×4 at 0.0000 0.0000 0.0000; neighbours 6 Cl at 2.48 Å
Cl ×24 at 0.2268 0.5000 0.5000; neighbours 1 In at 2.48 Å, 1 Rb at 2.99 Å, 4 K at 3.88 Å
Volume 328.3 Å³ per formula unit, formation energy -426 kcal/mol
Same arrangement of atoms: K2AgVF6, K2TlRhF6, K2GaAuCl6, RbK2BiBr6

---

### Na6Mg3HfSi2S4O24
Space group P1 (No. 1), 120 atoms in the conventional cell
Cell: a = 8.868 Å, b = 8.876 Å, c = 21.729 Å, α = 89.44 °, β = 89.56 °, γ = 60.15 °
Na: neighbours 6 to 9 O at 2.24–3.04 Å
Hf: neighbours 6 O at 1.95–2.24 Å
Mg: neighbours 6 O at 1.91–2.48 Å
Si: neighbours 4 O at 1.59–1.69 Å
S: neighbours 4 O at 1.44–1.51 Å
O: neighbours 0 to 1 S at 1.44–1.51 Å, 0 to 1 Mg at 1.91–2.48 Å, 0 to 3 Na at 2.24–3.04 Å, 0 to 1 Si at 1.59–1.69 Å, 0 to 1 Hf at 1.95–2.24 Å
Volume 494.5 Å³ per formula unit, formation energy -2244 kcal/mol

---

### Ag2S
Space group P4/nmm (No. 129), 6 atoms in the conventional cell, origin choice 2
Cell: a = 5.796 Å, c = 3.871 Å
Ag ×4 at 0.0000 0.0000 0.0000; neighbours 2 S at 2.43 Å
S ×2 at 0.2500 0.2500 0.6636; neighbours 4 Ag at 2.43 Å
Volume 65.0 Å³ per formula unit, formation energy -5 kcal/mol

---

### TlMgMnV4S8
Space group Cm (No. 8), 30 atoms in the conventional cell
Cell: a = 18.631 Å, b = 3.485 Å, c = 8.860 Å, β = 93.93 °
Mg ×2 at 0.3867 0.5000 0.2050; neighbours 4 S at 2.37–2.49 Å
Mn ×2 at 0.0190 0.0000 0.5088; neighbours 6 S at 2.46–2.60 Å
Tl ×2 at 0.4994 0.0000 0.9310; neighbours 5 S at 2.85–3.23 Å
V ×2 at 0.1881 0.5000 0.8324; neighbours 6 S at 2.42–2.49 Å, 1 V at 2.85 Å
V ×2 at 0.2304 0.0000 0.1792; neighbours 6 S at 2.40–2.57 Å
V ×2 at 0.1783 0.5000 0.5099; neighbours 6 S at 2.39–2.51 Å, 1 V at 2.85 Å
V ×2 at 0.3523 0.0000 0.5376; neighbours 6 S at 2.35–2.60 Å
S ×2 at 0.2874 0.5000 0.0227; neighbours 1 Mg at 2.37 Å, 3 V at 2.42–2.51 Å
S ×2 at 0.1361 0.0000 0.9805; neighbours 3 V at 2.40–2.42 Å, 2 Tl at 3.09 Å
S ×2 at 0.2834 0.5000 0.3683; neighbours 5 V at 2.40–2.58 Å, 1 Mg at 2.49 Å
S ×2 at 0.2414 0.0000 0.6736; neighbours 5 V at 2.46–2.51 Å
S ×2 at 0.4112 0.5000 0.6742; neighbours 2 V at 2.35 Å, 1 Mn at 2.57 Å, 2 Tl at 3.23 Å
S ×2 at 0.1290 0.0000 0.3444; neighbours 3 V at 2.42–2.47 Å, 1 Mn at 2.59 Å
S ×2 at 0.0789 0.5000 0.6670; neighbours 2 V at 2.39–2.42 Å, 2 Mn at 2.46 Å, 1 Tl at 2.85 Å
S ×2 at 0.4488 0.0000 0.3388; neighbours 2 Mg at 2.37 Å, 2 Mn at 2.60 Å, 1 V at 2.60 Å
Volume 286.9 Å³ per formula unit, formation energy -329 kcal/mol

---

### MgPr2S4
Space group I-42d (No. 122), 28 atoms in the conventional cell
Cell: a = 8.247 Å, c = 8.756 Å
Pr ×8 at 0.7500 0.6284 0.8750; neighbours 8 S at 2.76–3.13 Å
Mg ×4 at 0.0000 0.5000 0.2500; neighbours 4 S at 2.61 Å
S ×16 at 0.8029 0.5694 0.5571; neighbours 1 Mg at 2.61 Å, 4 Pr at 2.76–3.13 Å
Volume 148.9 Å³ per formula unit, formation energy -345 kcal/mol
Same arrangement of atoms: MgHo2S4, CdSm2Se4, MgEu2S4, MgLa2Se4

---

### W2Te3Se4Cl8O2
Space group Cc (No. 9), 76 atoms in the conventional cell
Cell: a = 11.864 Å, b = 10.542 Å, c = 15.631 Å, β = 101.02 °
Te ×4 at 0.9482 0.9117 0.8457; neighbours 2 Se at 2.49 Å
Te ×4 at 0.0092 0.8591 0.1516; neighbours 3 Se at 2.52–2.58 Å
Te ×4 at 0.8941 0.1428 0.0408; neighbours 3 Se at 2.52–2.59 Å
W ×4 at 0.9553 0.5169 0.7023; neighbours 2 O at 1.72–2.20 Å, 4 Cl at 2.33–2.38 Å
W ×4 at 0.9463 0.5198 0.9512; neighbours 2 O at 1.73–2.20 Å, 4 Cl at 2.33–2.38 Å
Se ×4 at 0.3135 0.5400 0.6215; neighbours 2 Te at 2.52–2.59 Å
Se ×4 at 0.5889 0.5395 0.0687; neighbours 2 Te at 2.52–2.58 Å
Se ×4 at 0.5916 0.4369 0.3073; neighbours 2 Te at 2.49–2.58 Å
Se ×4 at 0.3103 0.4304 0.3844; neighbours 2 Te at 2.49–2.58 Å
Cl ×4 at 0.7915 0.6515 0.6880; neighbours 1 W at 2.38 Å
Cl ×4 at 0.1090 0.3523 0.5070; neighbours 1 W at 2.38 Å
Cl ×4 at 0.0705 0.6984 0.7293; neighbours 1 W at 2.34 Å
Cl ×4 at 0.7817 0.6044 0.4425; neighbours 1 W at 2.33 Å
Cl ×4 at 0.1198 0.3965 0.7516; neighbours 1 W at 2.33 Å
Cl ×4 at 0.0588 0.3335 0.9772; neighbours 1 W at 2.37 Å
Cl ×4 at 0.8321 0.6962 0.9672; neighbours 1 W at 2.34 Å
Cl ×4 at 0.8443 0.3343 0.7161; neighbours 1 W at 2.37 Å
O ×4 at 0.9495 0.5328 0.8416; neighbours 2 W at 1.73–2.20 Å
O ×4 at 0.9511 0.5025 0.5918; neighbours 2 W at 1.72–2.20 Å
Volume 479.7 Å³ per formula unit, formation energy -356 kcal/mol